Relaxed crystal structure (computed, machine-learned potential, ±0.05 eV/atom)

YNbTc2
Space group P4/mmm (No. 123), 4 atoms in the conventional cell
Cell: a = 4.645 Å, c = 3.249 Å
Y ×1 at 0.5000 0.5000 0.0000
Nb ×1 at 0.0000 0.0000 0.0000
Tc ×2 at 0.0000 0.5000 0.5000
Volume 70.1 Å³ per formula unit, formation energy 0.028 eV/atom


Relaxed crystal structures (±1.2 kcal/mol per atom)

CaFe6O4F8
Space group P1 (No. 1), 19 atoms in the conventional cell
Cell: a = 5.918 Å, b = 6.021 Å, c = 7.925 Å, α = 99.12 °, β = 100.42 °, γ = 115.25 °
Ca ×1 at 0.4495 0.6835 0.7663; neighbours 4 F at 2.20–2.33 Å, 3 O at 2.34–3.15 Å
Fe ×1 at 0.5674 0.6623 0.2018; neighbours 3 O at 1.88–1.97 Å, 2 F at 1.98–2.01 Å
Fe ×1 at 0.9567 0.2895 0.3216; neighbours 1 O at 1.92 Å, 5 F at 1.97–2.27 Å
Fe ×1 at 0.9284 0.6651 0.6376; neighbours 1 O at 1.95 Å, 5 F at 2.01–2.24 Å
Fe ×1 at 0.6560 0.3685 0.9127; neighbours 3 O at 1.93–2.06 Å, 1 F at 1.96 Å
Fe ×1 at 0.4799 0.1094 0.4679; neighbours 2 O at 1.92–1.97 Å, 2 F at 2.04 Å
Fe ×1 at 0.0693 0.0290 0.0149; neighbours 2 O at 1.87–1.96 Å, 4 F at 1.99–2.10 Å
O ×1 at 0.6143 0.4077 0.6734; neighbours 3 Fe at 1.93–1.97 Å, 1 Ca at 2.35 Å
O ×1 at 0.6419 0.9965 0.3099; neighbours 3 Fe at 1.88–1.92 Å
O ×1 at 0.7531 0.7419 0.0251; neighbours 3 Fe at 1.93–2.06 Å, 1 Ca at 2.34 Å
O ×1 at 0.3635 0.3278 0.0252; neighbours 3 Fe at 1.87–2.03 Å, 1 Ca at 3.15 Å
F ×1 at 0.2953 0.5715 0.3342; neighbours 2 Fe at 1.97–2.01 Å
F ×1 at 0.2830 0.9025 0.6226; neighbours 2 Fe at 2.01–2.04 Å, 1 Ca at 2.28 Å
F ×1 at 0.8586 0.9530 0.7547; neighbours 2 Fe at 2.07 Å, 1 Ca at 2.30 Å
F ×1 at 0.8612 0.2350 0.0433; neighbours 3 Fe at 1.96–2.11 Å
F ×1 at 0.7866 0.5611 0.3582; neighbours 3 Fe at 1.98–2.27 Å
F ×1 at 0.1869 0.7867 0.9150; neighbours 2 Fe at 1.99–2.24 Å, 1 Ca at 2.33 Å
F ×1 at 0.0638 0.3981 0.5932; neighbours 2 Fe at 2.04–2.09 Å, 1 Ca at 2.20 Å
F ×1 at 0.1722 0.0815 0.2807; neighbours 3 Fe at 2.02–2.16 Å
Volume 242.2 Å³ per formula unit, formation energy -989 kcal/mol

MgFe6O8F4
Space group P1 (No. 1), 19 atoms in the conventional cell
Cell: a = 4.804 Å, b = 4.807 Å, c = 8.833 Å, α = 90.68 °, β = 90.39 °, γ = 90.66 °
Mg ×1 at 0.5258 0.9852 0.8356; neighbours 2 F at 1.86–1.99 Å, 4 O at 1.98–2.10 Å
Fe ×1 at 0.0116 0.0008 0.0183; neighbours 4 O at 1.85–2.17 Å, 2 F at 1.93–2.10 Å
Fe ×1 at 0.0491 0.9722 0.6440; neighbours 4 O at 1.86–1.99 Å, 2 F at 2.24–2.35 Å
Fe ×1 at 0.9459 0.0295 0.3474; neighbours 4 O at 1.89–1.98 Å, 2 F at 2.19–2.38 Å
Fe ×1 at 0.4017 0.4783 0.8512; neighbours 4 O at 1.85–2.01 Å, 1 F at 2.22 Å
Fe ×1 at 0.5578 0.5186 0.1621; neighbours 4 O at 1.91–2.09 Å, 2 F at 2.10–2.24 Å
Fe ×1 at 0.4984 0.5002 0.4978; neighbours 4 O at 1.91–2.04 Å, 2 F at 1.99–2.17 Å
O ×1 at 0.8098 0.7911 0.5053; neighbours 3 Fe at 1.87–2.04 Å
O ×1 at 0.8306 0.8093 0.1705; neighbours 3 Fe at 1.85–1.95 Å
O ×1 at 0.6616 0.2756 0.9891; neighbours 3 Fe at 1.98–2.17 Å, 1 Mg at 2.03 Å
O ×1 at 0.6795 0.3141 0.3338; neighbours 3 Fe at 1.89–1.91 Å
O ×1 at 0.3346 0.7414 0.0014; neighbours 3 Fe at 1.85–2.09 Å, 1 Mg at 2.10 Å
O ×1 at 0.3485 0.7097 0.6805; neighbours 3 Fe at 1.90–2.03 Å, 1 Mg at 2.07 Å
O ×1 at 0.1618 0.1758 0.8329; neighbours 3 Fe at 1.85–1.99 Å, 1 Mg at 1.98 Å
O ×1 at 0.1917 0.2134 0.4996; neighbours 3 Fe at 1.86–2.01 Å
F ×1 at 0.8404 0.7631 0.8384; neighbours 1 Mg at 1.86 Å, 2 Fe at 2.10–2.24 Å
F ×1 at 0.6599 0.2551 0.6825; neighbours 1 Mg at 1.99 Å, 3 Fe at 2.17–2.35 Å
F ×1 at 0.3222 0.7132 0.3314; neighbours 3 Fe at 1.99–2.38 Å
F ×1 at 0.1829 0.2396 0.1710; neighbours 3 Fe at 1.93–2.24 Å
Volume 204.0 Å³ per formula unit, formation energy -866 kcal/mol

Pb3HCl4OF
Space group P2_1/c (No. 14), 40 atoms in the conventional cell
Cell: a = 7.123 Å, b = 7.732 Å, c = 16.606 Å, β = 103.67 °
H ×4 at 0.0046 0.3745 0.2514
Pb ×4 at 0.3576 0.3753 0.1836; neighbours 1 F at 2.48 Å, 6 Cl at 2.84–3.10 Å
Pb ×4 at 0.7493 0.3556 0.0461; neighbours 1 O at 2.40 Å, 2 F at 2.56 Å, 5 Cl at 2.89–3.14 Å
Pb ×4 at 0.2656 0.3736 0.4478; neighbours 2 O at 2.25 Å, 1 F at 2.46 Å, 5 Cl at 2.99–3.12 Å
Cl ×4 at 0.0840 0.1272 0.0938; neighbours 4 Pb at 2.89–3.12 Å
Cl ×4 at 0.0884 0.6237 0.0975; neighbours 4 Pb at 2.85–3.14 Å
Cl ×4 at 0.3497 0.1182 0.3259; neighbours 4 Pb at 2.84–3.14 Å
Cl ×4 at 0.6676 0.1317 0.1812; neighbours 4 Pb at 2.91–3.05 Å
O ×4 at 0.4079 0.8975 0.0218; neighbours 3 Pb at 2.25–2.40 Å
F ×4 at 0.3867 0.3744 0.0378; neighbours 4 Pb at 2.46–2.57 Å
Volume 222.2 Å³ per formula unit, formation energy -195 kcal/mol

Rb2NaZn2H5C4O14
Space group Pc (No. 7), 56 atoms in the conventional cell
Cell: a = 5.170 Å, b = 11.150 Å, c = 11.670 Å, β = 114.15 °
Rb ×2 at 0.9596 0.5831 0.9283; neighbours 11 O at 2.79–3.73 Å
Rb ×2 at 0.0492 0.0882 0.5775; neighbours 11 O at 2.81–3.76 Å
Na ×2 at 0.9815 0.2518 0.9853; neighbours 7 O at 2.30–2.89 Å
Zn ×2 at 0.3264 0.3542 0.7937; neighbours 5 O at 1.99–2.23 Å
Zn ×2 at 0.6689 0.8534 0.7010; neighbours 5 O at 1.98–2.13 Å
H ×2 at 0.4962 0.7547 0.9851; neighbours 1 O at 1.04 Å
H ×2 at 0.9438 0.0509 0.8179; neighbours 1 O at 0.99 Å
H ×2 at 0.6258 0.0799 0.7748; neighbours 1 O at 0.99 Å
H ×2 at 0.3786 0.5832 0.7271; neighbours 1 O at 0.98 Å
H ×2 at 0.0612 0.5557 0.6857; neighbours 1 O at 0.99 Å
C ×2 at 0.4337 0.1244 0.9357; neighbours 3 O at 1.27–1.30 Å
C ×2 at 0.2844 0.8252 0.8181; neighbours 3 O at 1.26–1.32 Å
C ×2 at 0.7055 0.3251 0.6837; neighbours 3 O at 1.28 Å
C ×2 at 0.5701 0.6295 0.5647; neighbours 3 O at 1.26–1.30 Å
O ×2 at 0.3332 0.3654 0.9661; neighbours 1 C at 1.29 Å, 1 Zn at 2.00 Å, 1 Na at 2.30 Å, 1 Rb at 3.02 Å
O ×2 at 0.2154 0.0859 0.9475; neighbours 1 C at 1.27 Å, 1 Na at 2.35 Å, 1 Rb at 2.81 Å
O ×2 at 0.5264 0.7910 0.9093; neighbours 1 H at 1.04 Å, 1 C at 1.32 Å, 2 Rb at 2.94–3.17 Å
O ×2 at 0.4246 0.1597 0.8290; neighbours 1 C at 1.29 Å, 1 Zn at 2.23 Å, 1 Rb at 2.89 Å, 1 Na at 2.89 Å
O ×2 at 0.0581 0.8135 0.8339; neighbours 1 C at 1.26 Å, 1 Zn at 2.02 Å, 2 Rb at 2.92–3.07 Å
O ×2 at 0.7089 0.3640 0.7883; neighbours 1 C at 1.29 Å, 1 Zn at 2.01 Å, 1 Na at 2.49 Å, 1 Rb at 2.93 Å
O ×2 at 0.2497 0.5382 0.7542; neighbours 2 H at 0.98 Å, 1 Zn at 2.11 Å, 3 Rb at 3.02–3.73 Å
O ×2 at 0.7559 0.0343 0.7487; neighbours 2 H at 0.99 Å, 1 Zn at 2.09 Å, 3 Rb at 3.02–3.76 Å
O ×2 at 0.2980 0.8679 0.7206; neighbours 1 C at 1.26 Å, 1 Zn at 2.03 Å, 1 Na at 2.88 Å, 1 Rb at 2.95 Å
O ×2 at 0.5736 0.6672 0.6704; neighbours 1 C at 1.30 Å, 1 Zn at 2.13 Å, 1 Rb at 3.00 Å
O ×2 at 0.9368 0.3150 0.6683; neighbours 1 C at 1.29 Å, 1 Zn at 1.99 Å, 2 Rb at 2.89–3.07 Å
O ×2 at 0.4681 0.2961 0.5951; neighbours 1 C at 1.28 Å, 2 Rb at 2.89–3.12 Å
O ×2 at 0.7915 0.5899 0.5571; neighbours 1 C at 1.26 Å, 1 Na at 2.34 Å, 1 Rb at 2.79 Å
O ×2 at 0.6745 0.8698 0.5329; neighbours 1 C at 1.30 Å, 1 Zn at 1.98 Å, 1 Na at 2.32 Å, 1 Rb at 3.02 Å
Volume 306.9 Å³ per formula unit, formation energy -1068 kcal/mol

Mo2NiP
Space group C2/m (No. 12), 32 atoms in the conventional cell
Cell: a = 11.254 Å, b = 8.505 Å, c = 4.745 Å, β = 113.58 °
Ni ×8 at 0.3391 0.6479 0.0942; neighbours 2 P at 2.20–2.25 Å, 2 Ni at 2.52 Å, 8 Mo at 2.61–3.23 Å
Mo ×4 at 0.8662 0.5000 0.8692; neighbours 4 P at 2.44–2.55 Å, 4 Ni at 2.70–3.23 Å, 8 Mo at 2.73–3.19 Å
Mo ×4 at 0.5781 0.5000 0.3530; neighbours 3 P at 2.58–2.61 Å, 7 Mo at 2.65–3.19 Å, 6 Ni at 2.72–2.92 Å
Mo ×4 at 0.0000 0.3389 0.5000; neighbours 4 P at 2.50 Å, 2 Ni at 2.61 Å, 9 Mo at 2.74–3.17 Å
Mo ×4 at 0.2500 0.7500 0.5000; neighbours 4 P at 2.48–2.86 Å, 4 Ni at 2.65–2.73 Å, 6 Mo at 2.73–2.91 Å
P ×4 at 0.2033 0.5000 0.7043; neighbours 2 Ni at 2.25 Å, 7 Mo at 2.44–2.58 Å
P ×4 at 0.0000 0.2473 0.0000; neighbours 2 Ni at 2.20 Å, 8 Mo at 2.50–2.86 Å
Volume 52.0 Å³ per formula unit, formation energy -40 kcal/mol

YSi2
Space group I4_1/amd (No. 141), 12 atoms in the conventional cell, origin choice 2
Cell: a = 3.916 Å, c = 14.743 Å
Y ×4 at 0.0000 0.7500 0.1250; neighbours 12 Si at 3.02–3.16 Å, 8 Y at 3.92–4.17 Å
Si ×8 at 0.5000 0.2500 0.2064; neighbours 3 Si at 2.34–2.40 Å, 6 Y at 3.02–3.16 Å
Volume 56.5 Å³ per formula unit, formation energy -38 kcal/mol
Same arrangement of atoms: SmGe2, ErSi2, USi2, CeGe2

TiSCl6O
Space group P2_1/c (No. 14), 36 atoms in the conventional cell
Cell: a = 6.414 Å, b = 21.009 Å, c = 7.005 Å, β = 114.62 °
Ti ×4 at 0.4976 0.5735 0.8460; neighbours 5 Cl at 2.19–2.46 Å, 1 O at 2.20 Å
S ×4 at 0.8808 0.6411 0.3365; neighbours 1 O at 1.46 Å, 2 Cl at 2.04 Å
Cl ×4 at 0.2369 0.1089 0.7506; neighbours 1 Ti at 2.21 Å
Cl ×4 at 0.7365 0.4679 0.4543; neighbours 1 Ti at 2.19 Å
Cl ×4 at 0.8820 0.3234 0.7582; neighbours 1 S at 2.04 Å
Cl ×4 at 0.3121 0.8354 0.3268; neighbours 1 Ti at 2.23 Å
Cl ×4 at 0.2953 0.2766 0.6793; neighbours 1 S at 2.04 Å
Cl ×4 at 0.2893 0.5261 0.0365; neighbours 2 Ti at 2.45 Å
O ×4 at 0.2719 0.1000 0.3310; neighbours 1 S at 1.46 Å, 1 Ti at 2.20 Å
Volume 214.5 Å³ per formula unit, formation energy -262 kcal/mol

Mg2DyTi3S8
Space group R-3m (No. 166), 42 atoms in the conventional cell
Cell: a = 7.342 Å, c = 18.677 Å
Dy ×3 at 0.6667 0.3333 0.8333; neighbours 6 S at 2.68 Å
Mg ×6 at 0.0000 0.0000 0.8720; neighbours 4 S at 2.42–2.45 Å
Ti ×9 at 0.5000 0.0000 0.0000; neighbours 6 S at 2.50–2.53 Å
S ×6 at 0.0000 0.0000 0.7408; neighbours 1 Mg at 2.45 Å, 3 Ti at 2.53 Å
S ×18 at 0.5061 0.0122 0.7405; neighbours 1 Mg at 2.42 Å, 2 Ti at 2.50 Å, 1 Dy at 2.68 Å
Volume 290.7 Å³ per formula unit, formation energy -543 kcal/mol
Same arrangement of atoms: Li2NiCr3O8, Mg2ScTi3S8, Li2Fe3NbO8, Mg2DyV3S8